Ba3SbN polymorphs (computed, machine-learned potential, ±7 meV/atom)

a) P6_3/mmc, 160.5 Å³ per formula unit, energy above the lowest 0 meV/atom; a = 7.493 Å, c = 6.602 Å
   Ba (0.678, 0.839, 0.250): 2 N at 2.66 Å, 4 Sb at 3.75–3.99 Å
   Sb (0.667, 0.333, 0.250): 12 Ba at 3.75–3.99 Å
   N (0.000, 0.000, 0.500): 6 Ba at 2.66 Å

b) Cm, 163.2 Å³ per formula unit, energy above the lowest 50 meV/atom; a = 7.762 Å, b = 7.717 Å, c = 5.447 Å, β = 90.3 °
   Ba (0.344, 0.249, 0.905): 2 N at 2.59–2.89 Å, 4 Sb at 3.83–3.91 Å
   Ba (0.093, 0.000, 0.405): 2 N at 2.62–2.84 Å, 4 Sb at 3.82–3.94 Å
   Sb (0.101, 0.500, 0.400): 12 Ba at 3.82–3.94 Å
   N (0.121, 0.000, 0.885): 6 Ba at 2.59–2.89 Å

c) Pm-3m, 163.5 Å³ per formula unit, energy above the lowest 52 meV/atom; a = 5.468 Å
   Ba (0.500, 0.000, 0.000): 2 N at 2.73 Å, 4 Sb at 3.87 Å
   Sb (0.500, 0.500, 0.500): 12 Ba at 3.87 Å
   N (0.000, 0.000, 0.000): 6 Ba at 2.73 Å

* * *

Isostructural BaQ4Sb12, Q = Fe, Ru and Os, Im-3 (No. 204) (±5 kJ/mol per atom)

compound,a (Å),volume per formula unit (Å³),Q–Sb distance (Å),energy of formation (kJ/mol)
BaFe4Sb12,9.155,383.6,2.56,-385
BaRu4Sb12,9.293,401.3,2.62,-671
BaOs4Sb12,9.322,405.1,2.63,-419

* * *

Relaxed crystal structures (±1.2 kcal/mol per atom)

Ba4Sb2O9
Space group P6_3/mmc (No. 194), 30 atoms in the conventional cell
Cell: a = 5.979 Å, c = 16.760 Å
Ba ×4 at 0.3333 0.6667 0.3713; neighbours 9 O at 2.80–3.01 Å
Ba ×2 at 0.0000 0.0000 0.0000; neighbours 6 O at 2.56 Å
Ba ×2 at 0.0000 0.0000 0.2500; neighbours 12 O at 2.93–3.00 Å
Sb ×4 at 0.6667 0.3333 0.1633; neighbours 6 O at 1.90–2.10 Å
O ×12 at 0.3415 0.1708 0.3895; neighbours 1 Sb at 1.90 Å, 4 Ba at 2.56–3.01 Å
O ×6 at 0.0398 0.5199 0.7500; neighbours 2 Sb at 2.10 Å, 4 Ba at 2.80–3.00 Å
Volume 259.4 Å³ per formula unit, formation energy -890 kcal/mol

Ca4CN4
Space group Pnma (No. 62), 36 atoms in the conventional cell
Cell: a = 11.389 Å, b = 3.562 Å, c = 13.874 Å
Ca ×4 at 0.6387 0.7500 0.7602; neighbours 5 N at 2.34–2.74 Å
Ca ×4 at 0.8768 0.7500 0.8821; neighbours 5 N at 2.38–2.62 Å
Ca ×4 at 0.3799 0.7500 0.0408; neighbours 6 N at 2.49–2.70 Å
Ca ×4 at 0.6157 0.7500 0.1701; neighbours 4 N at 2.33–2.51 Å
C ×4 at 0.8613 0.7500 0.0852; neighbours 2 N at 1.23 Å
N ×4 at 0.9548 0.7500 0.1308; neighbours 1 C at 1.24 Å, 4 Ca at 2.62–2.74 Å
N ×4 at 0.7683 0.7500 0.0397; neighbours 1 C at 1.23 Å, 4 Ca at 2.51–2.70 Å
N ×4 at 0.4984 0.7500 0.8838; neighbours 6 Ca at 2.33–2.56 Å
N ×4 at 0.2658 0.2500 0.6864; neighbours 6 Ca at 2.38–2.61 Å
Volume 140.7 Å³ per formula unit, formation energy -186 kcal/mol

MgV5O12
Space group P1 (No. 1), 18 atoms in the conventional cell
Cell: a = 4.968 Å, b = 4.976 Å, c = 9.269 Å, α = 94.85 °, β = 93.84 °, γ = 114.47 °
Mg ×1 at 0.1407 0.6237 0.0915; neighbours 4 O at 1.97–1.98 Å
V ×1 at 0.9028 0.0153 0.2816; neighbours 6 O at 1.69–2.21 Å, 1 V at 2.84 Å
V ×1 at 0.5589 0.0932 0.9468; neighbours 5 O at 1.65–2.62 Å, 1 V at 2.70 Å
V ×1 at 0.9671 0.4610 0.5328; neighbours 6 O at 1.66–2.18 Å, 1 V at 2.76 Å
V ×1 at 0.5141 0.3713 0.2606; neighbours 6 O at 1.77–2.17 Å, 1 V at 2.84 Å
V ×1 at 0.4627 0.6471 0.7345; neighbours 6 O at 1.68–2.07 Å, 2 V at 2.70–2.76 Å
O ×1 at 0.7851 0.0021 0.8459; neighbours 2 V at 1.68–1.97 Å
O ×1 at 0.0948 0.2838 0.6428; neighbours 2 V at 1.66–2.03 Å
O ×1 at 0.6700 0.1777 0.3905; neighbours 3 V at 1.90–1.95 Å
O ×1 at 0.7872 0.2698 0.1237; neighbours 3 V at 1.85–2.21 Å, 1 Mg at 1.97 Å
O ×1 at 0.5017 0.3600 0.8753; neighbours 2 V at 1.65–2.07 Å
O ×1 at 0.7352 0.5504 0.6303; neighbours 2 V at 1.68–1.91 Å
O ×1 at 0.2083 0.3764 0.3682; neighbours 3 V at 1.87–2.12 Å
O ×1 at 0.5444 0.6740 0.1643; neighbours 2 V at 1.77–2.04 Å, 1 Mg at 1.98 Å
O ×1 at 0.2551 0.7428 0.8978; neighbours 2 V at 1.77–2.02 Å, 1 Mg at 1.98 Å
O ×1 at 0.3403 0.8035 0.6075; neighbours 2 V at 1.68–1.96 Å
O ×1 at 0.9063 0.7374 0.3744; neighbours 3 V at 1.69–2.18 Å
O ×1 at 0.2091 0.0390 0.1529; neighbours 3 V at 1.86–2.62 Å, 1 Mg at 1.98 Å
Volume 206.5 Å³ per formula unit, formation energy -998 kcal/mol

* * *

Isostructural BaXSb, X = Cu, Ag and Au, P6_3/mmc (No. 194) (±0.05 eV per atom)

| compound | a (Å) | c (Å) | X–Sb distance (Å) | energy of formation (eV per formula unit) |
| --- | --- | --- | --- | --- |
| BaCuSb | 4.590 | 9.329 | 2.65 | -2.65 |
| BaAgSb | 4.813 | 9.118 | 2.78 | -2.77 |
| BaAuSb | 4.728 | 9.253 | 2.73 | -3.03 |

* * *

BaMg6Sb polymorphs (±1.2 kcal/mol)

1) Amm2, 220.5 Å³ per formula unit, relative energy 5.7 kcal/mol; a = 4.852 Å, b = 6.583 Å, c = 13.807 Å
   Ba: 14 Mg at 3.45–4.24 Å, 2 Sb at 3.46 Å, 2 Ba at 4.85 Å
   Mg: 6 to 8 Mg at 2.94–3.52 Å, 0 to 2 Sb at 3.00–3.11 Å, 2 to 4 Ba at 3.45–4.24 Å
   Sb: 6 Mg at 3.00–3.11 Å, 2 Ba at 3.46 Å
2) P1, 225.1 Å³ per formula unit, relative energy 0.0 kcal/mol; a = 5.120 Å, b = 6.075 Å, c = 14.684 Å, α = 98.1 °, β = 94.9 °, γ = 90.7 °
   Ba: 2 Sb at 3.32–3.53 Å, 12 to 13 Mg at 3.48–4.27 Å, 2 Ba at 5.12 Å
   Mg: 0 to 2 Sb at 2.86–3.33 Å, 2 to 9 Mg at 2.97–3.46 Å, 1 to 4 Ba at 3.48–4.27 Å
   Sb: 6 to 7 Mg at 2.86–3.33 Å, 2 Ba at 3.32–3.53 Å

* * *

Relaxed crystal structures (±5 kJ/mol per atom)

Ba3SbP
Space group R3 (No. 146), 15 atoms in the conventional cell
Cell: a = 8.217 Å, c = 11.378 Å
Ba ×9 at 0.5766 0.5965 0.9764; neighbours 2 P at 3.09–3.18 Å, 2 Sb at 3.56–3.59 Å, 8 Ba at 3.97–5.24 Å
Sb ×3 at 0.6667 0.3333 0.4034; neighbours 6 Ba at 3.56–3.59 Å
P ×3 at 0.6667 0.3333 0.8320; neighbours 6 Ba at 3.09–3.18 Å
Volume 221.5 Å³ per formula unit, formation energy -509 kJ/mol

Cu3ErS3
Space group R-3 (No. 148), 42 atoms in the conventional cell
Cell: a = 6.669 Å, c = 18.802 Å
Er ×6 at 0.0000 0.0000 0.1664; neighbours 6 S at 2.70 Å
Cu ×18 at 0.9966 0.6670 0.0431; neighbours 4 S at 2.33–2.41 Å
S ×18 at 0.9991 0.6678 0.2484; neighbours 4 Cu at 2.33–2.41 Å, 2 Er at 2.70 Å
Volume 120.7 Å³ per formula unit, formation energy -728 kJ/mol

Li2CoSiO4
Space group P2_1/c (No. 14), 32 atoms in the conventional cell
Cell: a = 6.055 Å, b = 5.247 Å, c = 10.596 Å, β = 91.91 °
Li ×4 at 0.4881 0.8165 0.3321; neighbours 4 O at 1.93–2.00 Å
Li ×4 at 0.2647 0.6802 0.0763; neighbours 4 O at 1.93–2.01 Å
Co ×4 at 0.9768 0.6758 0.3373; neighbours 4 O at 1.93–2.07 Å
Si ×4 at 0.2593 0.3133 0.4137; neighbours 4 O at 1.60–1.68 Å
O ×4 at 0.4480 0.1857 0.3329; neighbours 1 Si at 1.60 Å, 3 Li at 1.93–1.96 Å
O ×4 at 0.2707 0.6260 0.4221; neighbours 1 Si at 1.64 Å, 2 Li at 1.93 Å, 1 Co at 1.98 Å
O ×4 at 0.2427 0.3114 0.0538; neighbours 1 Si at 1.63 Å, 1 Co at 1.93 Å, 2 Li at 1.95–2.00 Å
O ×4 at 0.9882 0.7843 0.1621; neighbours 1 Si at 1.68 Å, 2 Co at 1.95–2.07 Å, 1 Li at 2.01 Å
Volume 84.1 Å³ per formula unit, formation energy -1882 kJ/mol

* * *

C3Sb2N6 polymorphs (±7 meV/atom)

a) R-3c, 190.9 Å³ per formula unit, energy above the lowest 0 meV/atom; a = 6.893 Å, c = 27.829 Å
   Sb (0.667, 0.333, 0.170): 3 N at 2.12 Å
   C (0.246, 0.246, 0.250): 2 N at 1.22 Å
   N (0.261, 0.245, 0.206): 1 C at 1.22 Å, 1 Sb at 2.12 Å
b) C2/m, 156.2 Å³ per formula unit, energy above the lowest 33 meV/atom; a = 16.666 Å, b = 3.547 Å, c = 5.291 Å, β = 92.8 °
   Sb (0.123, 0.000, 0.638): 3 N at 2.09–2.16 Å
   C (0.313, 0.000, 0.932): 2 N at 1.18–1.29 Å
   C (0.000, 0.000, 0.000): 2 N at 1.23 Å
   N (0.141, 0.500, 0.867): 1 C at 1.29 Å, 2 Sb at 2.16 Å
   N (0.227, 0.500, 0.258): 1 C at 1.18 Å
   N (0.492, 0.500, 0.229): 1 C at 1.23 Å, 1 Sb at 2.09 Å

* * *

Relaxed crystal structures (±5 kJ/mol per atom)

### NaCSbPO7
Space group P2_1 (No. 4), 22 atoms in the conventional cell
Cell: a = 5.064 Å, b = 6.504 Å, c = 9.228 Å, β = 98.95 °
Na ×2 at 0.8452 0.4324 0.3155; neighbours 6 O at 2.29–3.03 Å
Sb ×2 at 0.2419 0.7608 0.1517; neighbours 6 O at 2.03–2.46 Å, 1 C at 2.52 Å
P ×2 at 0.3014 0.2614 0.0839; neighbours 4 O at 1.51–1.56 Å
C ×2 at 0.3848 0.7474 0.4258; neighbours 3 O at 1.21–1.34 Å, 1 Sb at 2.52 Å
O ×2 at 0.5582 0.2587 0.4416; neighbours 1 C at 1.21 Å, 1 Na at 2.29 Å
O ×2 at 0.1331 0.7547 0.3539; neighbours 1 C at 1.34 Å, 1 Sb at 2.03 Å, 1 Na at 2.55 Å
O ×2 at 0.5565 0.7302 0.3321; neighbours 1 C at 1.32 Å, 1 Sb at 2.13 Å, 1 Na at 2.45 Å
O ×2 at 0.2181 0.0718 0.1657; neighbours 1 P at 1.54 Å, 1 Sb at 2.03 Å
O ×2 at 0.1871 0.4421 0.1631; neighbours 1 P at 1.54 Å, 1 Sb at 2.10 Å, 1 Na at 2.40 Å
O ×2 at 0.8374 0.7568 0.0788; neighbours 1 P at 1.56 Å, 1 Sb at 2.05 Å, 1 Na at 3.03 Å
O ×2 at 0.6000 0.2822 0.0865; neighbours 1 P at 1.51 Å, 1 Sb at 2.46 Å, 1 Na at 2.48 Å
Volume 150.1 Å³ per formula unit, formation energy −1925 kJ/mol

### CrSiO4
Space group Ia-3d (No. 230), 144 atoms in the conventional cell
Cell: a = 10.954 Å
Cr ×24 at 0.7500 0.8750 0.0000; neighbours 8 O at 2.07 Å
Si ×24 at 0.2500 0.6250 0.5000; neighbours 4 O at 1.62 Å
O ×96 at 0.3410 0.0279 0.5649; neighbours 1 Si at 1.62 Å, 2 Cr at 2.07 Å
Volume 54.8 Å³ per formula unit, formation energy −1202 kJ/mol

### AuTeCl7
Space group P-1 (No. 2), 18 atoms in the conventional cell
Cell: a = 7.527 Å, b = 7.553 Å, c = 8.830 Å, α = 77.99 °, β = 88.91 °, γ = 89.27 °
Te ×2 at 0.6793 0.7680 0.7723; neighbours 3 Cl at 2.29 Å
Au ×2 at 0.9232 0.2144 0.5620; neighbours 4 Cl at 2.27 Å
Cl ×2 at 0.4174 0.8604 0.8726; neighbours 1 Te at 2.30 Å
Cl ×2 at 0.3713 0.8363 0.4650; neighbours 1 Au at 2.28 Å
Cl ×2 at 0.0453 0.6630 0.6960; neighbours 1 Au at 2.28 Å
Cl ×2 at 0.7820 0.7445 0.4083; neighbours 1 Au at 2.27 Å
Cl ×2 at 0.1084 0.9118 0.1809; neighbours 1 Au at 2.28 Å
Cl ×2 at 0.7970 0.6641 0.0126; neighbours 1 Te at 2.29 Å
Cl ×2 at 0.4219 0.5129 0.2447; neighbours 1 Te at 2.30 Å
Volume 245.5 Å³ per formula unit, formation energy −466 kJ/mol

### NdS2
Space group P2_1/c (No. 14), 12 atoms in the conventional cell
Cell: a = 7.980 Å, b = 3.998 Å, c = 7.954 Å, β = 90.03 °
Nd ×4 at 0.2237 0.2871 0.6299; neighbours 9 S at 2.81–3.12 Å
S ×4 at 0.4974 0.8421 0.6078; neighbours 1 S at 2.13 Å, 4 Nd at 2.82–3.12 Å
S ×4 at 0.8660 0.2390 0.1251; neighbours 5 Nd at 2.81–3.07 Å
Volume 63.4 Å³ per formula unit, formation energy −600 kJ/mol

### Mg14YHfO16
Space group Pmmm (No. 47), 32 atoms in the conventional cell
Cell: a = 4.312 Å, b = 8.613 Å, c = 8.676 Å
Y ×1 at 0.0000 0.0000 0.0000; neighbours 6 O at 2.16–2.26 Å
Hf ×1 at 0.0000 0.0000 0.5000; neighbours 6 O at 2.16–2.30 Å
Mg ×1 at 0.0000 0.5000 0.0000; neighbours 6 O at 2.04–2.16 Å
Mg ×1 at 0.0000 0.5000 0.5000; neighbours 6 O at 2.01–2.18 Å
Mg ×2 at 0.5000 0.0000 0.2571; neighbours 6 O at 2.11–2.23 Å
Mg ×2 at 0.5000 0.5000 0.2513; neighbours 6 O at 2.14–2.18 Å
Mg ×2 at 0.5000 0.2634 0.0000; neighbours 6 O at 2.04–2.27 Å
Mg ×2 at 0.5000 0.2576 0.5000; neighbours 6 O at 2.09–2.22 Å
Mg ×4 at 0.0000 0.2591 0.2549; neighbours 6 O at 2.08–2.23 Å
O ×2 at 0.0000 0.2628 0.0000; neighbours 5 Mg at 2.04–2.21 Å, 1 Y at 2.26 Å
O ×2 at 0.0000 0.2669 0.5000; neighbours 5 Mg at 2.01–2.16 Å, 1 Hf at 2.30 Å
O ×4 at 0.5000 0.2517 0.2483; neighbours 6 Mg at 2.14–2.18 Å
O ×1 at 0.5000 0.0000 0.0000; neighbours 2 Y at 2.16 Å, 4 Mg at 2.23–2.27 Å
O ×1 at 0.5000 0.0000 0.5000; neighbours 4 Mg at 2.11–2.22 Å, 2 Hf at 2.16 Å
O ×1 at 0.5000 0.5000 0.0000; neighbours 6 Mg at 2.04–2.18 Å
O ×1 at 0.5000 0.5000 0.5000; neighbours 6 Mg at 2.09–2.16 Å
O ×2 at 0.0000 0.0000 0.2487; neighbours 4 Mg at 2.16–2.23 Å, 1 Y at 2.16 Å, 1 Hf at 2.18 Å
O ×2 at 0.0000 0.5000 0.2489; neighbours 6 Mg at 2.08–2.18 Å
Volume 322.2 Å³ per formula unit, formation energy −8878 kJ/mol

### GdRu4Sn6
Space group I-42m (No. 121), 22 atoms in the conventional cell
Cell: a = 6.820 Å, c = 9.752 Å
Gd ×2 at 0.0000 0.0000 0.0000; neighbours 4 Ru at 3.25 Å, 12 Sn at 3.33–3.71 Å
Sn ×4 at 0.0000 0.5000 0.5000; neighbours 4 Ru at 2.64 Å, 4 Sn at 3.22 Å, 2 Gd at 3.41 Å
Sn ×8 at 0.6767 0.6767 0.7938; neighbours 4 Ru at 2.56–2.77 Å, 3 Sn at 3.22–3.41 Å, 2 Gd at 3.33–3.71 Å
Ru ×8 at 0.8275 0.8275 0.5779; neighbours 6 Sn at 2.56–2.77 Å, 3 Ru at 2.80–3.33 Å, 1 Gd at 3.25 Å
Volume 226.8 Å³ per formula unit, formation energy −413 kJ/mol

* * *

Na4C4Sb2SO16 polymorphs (±7 meV/atom)

1) P1, 365.4 Å³ per formula unit, relative energy 19 meV/atom; a = 9.832 Å, b = 9.941 Å, c = 9.973 Å, α = 60.5 °, β = 66.6 °, γ = 61.9 °
   Na: 5 to 7 O at 2.13–3.00 Å
   Sb: 4 to 5 O at 1.96–2.42 Å
   C: 3 O at 1.22–1.36 Å
   S: 4 O at 1.46–1.48 Å
   O: 0 to 1 C at 1.22–1.36 Å, 0 to 1 Sb at 1.96–2.42 Å, 0 to 3 Na at 2.13–3.00 Å, 0 to 1 S at 1.46–1.48 Å

2) P1, 348.0 Å³ per formula unit, relative energy 2 meV/atom; a = 9.603 Å, b = 9.728 Å, c = 9.898 Å, α = 90.4 °, β = 116.6 °, γ = 118.6 °
   Na: 6 to 7 O at 2.19–2.92 Å
   Sb: 3 to 6 O at 1.98–2.46 Å
   C: 3 O at 1.23–1.37 Å
   S: 4 O at 1.47–1.49 Å
   O: 0 to 1 C at 1.23–1.37 Å, 0 to 3 Na at 2.19–2.92 Å, 0 to 2 Sb at 1.98–2.46 Å, 0 to 1 S at 1.47–1.49 Å

3) P1, 350.2 Å³ per formula unit, relative energy 0 meV/atom; a = 9.598 Å, b = 9.809 Å, c = 9.963 Å, α = 117.0 °, β = 118.2 °, γ = 91.5 °
   Na: 6 to 7 O at 2.18–3.02 Å
   Sb: 4 O at 1.98–2.44 Å
   C: 3 O at 1.22–1.35 Å
   S: 4 O at 1.46–1.49 Å
   O: 0 to 1 C at 1.22–1.35 Å, 0 to 3 Na at 2.18–3.02 Å, 0 to 1 S at 1.46–1.49 Å, 0 to 1 Sb at 1.98–2.44 Å

4) P1, 345.8 Å³ per formula unit, relative energy 2 meV/atom; a = 9.621 Å, b = 9.908 Å, c = 16.750 Å, α = 103.0 °, β = 91.3 °, γ = 116.1 °
   Na: 4 to 8 O at 2.19–3.03 Å
   Sb: 3 to 5 O at 2.01–2.37 Å
   C: 3 O at 1.21–1.35 Å
   S: 4 O at 1.46–1.49 Å
   O: 0 to 1 C at 1.21–1.35 Å, 0 to 4 Na at 2.19–3.03 Å, 0 to 1 S at 1.46–1.49 Å, 0 to 2 Sb at 2.01–2.37 Å